# NaYB4H16 polymorphs (computed, machine-learned potential, ±3 kcal/mol)

1) C222_1, 222.1 Å³ per formula unit, energy above the lowest 0.0 kcal/mol; a = 8.389 Å, b = 11.962 Å, c = 8.852 Å
   Na: 10 H at 2.29–2.71 Å, 4 B at 2.83–2.92 Å
   Y: 12 H at 2.27–2.35 Å, 4 B at 2.45–2.46 Å
   B: 4 H at 1.20–1.24 Å, 1 Y at 2.45–2.46 Å, 1 Na at 2.83–2.92 Å
   H: 1 B at 1.20–1.24 Å, 0 to 2 Na at 2.29–2.71 Å, 0 to 1 Y at 2.27–2.35 Å

2) Cmcm, 221.6 Å³ per formula unit, energy above the lowest 0.4 kcal/mol; a = 8.309 Å, b = 12.006 Å, c = 8.887 Å
   Na: 10 H at 2.27–2.95 Å, 6 B at 2.82–3.11 Å
   Y: 12 H at 2.27–2.33 Å, 4 B at 2.45 Å
   B: 4 H at 1.20–1.23 Å, 1 Y at 2.45 Å, 1 to 2 Na at 2.82–3.11 Å
   H: 1 B at 1.20–1.23 Å, 0 to 2 Na at 2.27–2.95 Å, 0 to 1 Y at 2.27–2.33 Å

# NaYC4O10 polymorphs (±7 meV/atom)

a) P2_1, 205.2 Å³ per formula unit, relative energy 0 meV/atom; a = 6.556 Å, b = 10.376 Å, c = 6.723 Å, β = 116.2 °
   Na: 6 O at 2.24–2.80 Å
   Y: 8 O at 2.28–2.40 Å
   C: 3 O at 1.23–1.40 Å
   O: 1 to 2 C at 1.23–1.40 Å, 0 to 1 Na at 2.24–2.80 Å, 0 to 1 Y at 2.28–2.40 Å

b) P2_1, 197.7 Å³ per formula unit, relative energy 14 meV/atom; a = 5.073 Å, b = 12.032 Å, c = 6.546 Å, β = 98.3 °
   Na: 7 O at 2.35–3.01 Å
   Y: 9 O at 2.26–2.85 Å
   C: 2 to 3 O at 1.15–1.30 Å
   O: 1 C at 1.15–1.30 Å, 0 to 2 Na at 2.35–3.01 Å, 0 to 2 Y at 2.26–2.85 Å

# NaYSi2O6 polymorphs (±6 kJ/mol)

a) C2/c, 121.2 Å³ per formula unit, relative energy 0.0 kJ/mol; a = 8.158 Å, b = 10.387 Å, c = 17.430 Å, β = 100.1 °
   Na: 6 to 8 O at 2.37–2.78 Å
   Y: 8 O at 2.23–3.06 Å
   Si: 4 O at 1.59–1.69 Å
   O: 1 to 2 Si at 1.59–1.69 Å, 0 to 2 Y at 2.23–3.06 Å, 0 to 2 Na at 2.37–2.78 Å
b) P2_1/c, 131.4 Å³ per formula unit, relative energy 2.6 kJ/mol; a = 5.393 Å, b = 13.675 Å, c = 7.569 Å, β = 109.7 °
   Na: 6 O at 2.31–3.04 Å
   Y: 7 O at 2.21–2.49 Å
   Si: 4 O at 1.58–1.64 Å
   O: 1 to 2 Si at 1.58–1.64 Å, 0 to 2 Na at 2.31–3.04 Å, 0 to 2 Y at 2.21–2.49 Å

# NaYb3 polymorphs (±7 meV/atom)

a) P6_3/mmc, 162.0 Å³ per formula unit, energy above the lowest 0 meV/atom; a = 7.719 Å, c = 6.278 Å
   Na (0.667, 0.333, 0.250): 12 Yb at 3.86 Å
   Yb (0.834, 0.166, 0.750): 8 Yb at 3.84–3.88 Å, 4 Na at 3.86 Å

b) Fm-3m, 160.9 Å³ per formula unit, energy above the lowest 8 meV/atom; a = 8.633 Å
   Na (0.500, 0.500, 0.500): 14 Yb at 3.74–4.32 Å
   Yb (0.250, 0.250, 0.750): 10 Yb at 3.74–4.32 Å, 4 Na at 3.74 Å
   Yb (0.000, 0.000, 0.000): 8 Yb at 3.74 Å, 6 Na at 4.32 Å